Relaxed crystal structures (computed, ±5 kJ/mol per atom)

La2CeS4
Space group I-42d (No. 122), 28 atoms in the conventional cell
Cell: a = 8.617 Å, c = 8.654 Å
La ×8 at 0.7500 0.3777 0.3750; neighbours 8 S at 2.92–3.07 Å
Ce ×4 at 0.5000 0.0000 0.2500; neighbours 8 S at 2.90–3.06 Å
S ×16 at 0.0756 0.3242 0.4527; neighbours 2 Ce at 2.90–3.06 Å, 4 La at 2.92–3.07 Å
Volume 160.7 Å³ per formula unit, formation energy -1640 kJ/mol
Same arrangement of atoms: EuEr2S4, SrNd2S4, Sm2EuSe4, SrEr2S4

---

LaCeSn6
Space group P4/mmm (No. 123), 8 atoms in the conventional cell
Cell: a = 4.714 Å, c = 9.432 Å
La ×1 at 0.0000 0.0000 0.5000; neighbours 12 Sn at 3.33–3.35 Å, 4 La at 4.71 Å, 2 Ce at 4.72 Å
Ce ×1 at 0.0000 0.0000 0.0000; neighbours 12 Sn at 3.32–3.33 Å, 4 Ce at 4.71 Å, 2 La at 4.72 Å
Sn ×1 at 0.5000 0.5000 0.0000; neighbours 8 Sn at 3.32 Å, 4 Ce at 3.33 Å
Sn ×1 at 0.5000 0.5000 0.5000; neighbours 4 La at 3.33 Å, 8 Sn at 3.35 Å
Sn ×4 at 0.5000 0.0000 0.2472; neighbours 8 Sn at 3.32–3.35 Å, 2 Ce at 3.32 Å, 2 La at 3.35 Å
Volume 209.6 Å³ per formula unit, formation energy -497 kJ/mol
Same arrangement of atoms: PuUSn6, UZrAl6, LaCeIn6, LaEuPd6

---

La4CeZn5
Space group P4/mmm (No. 123), 10 atoms in the conventional cell
Cell: a = 3.728 Å, c = 18.671 Å
La ×2 at 0.0000 0.0000 0.1979; neighbours 8 Zn at 3.24 Å, 1 Ce at 3.69 Å, 5 La at 3.73–3.76 Å
La ×2 at 0.0000 0.0000 0.3994; neighbours 8 Zn at 3.24 Å, 6 La at 3.73–3.76 Å
Ce ×1 at 0.0000 0.0000 0.0000; neighbours 8 Zn at 3.19 Å, 2 La at 3.69 Å, 4 Ce at 3.73 Å
Zn ×2 at 0.5000 0.5000 0.0963; neighbours 4 Ce at 3.19 Å, 4 La at 3.25 Å
Zn ×2 at 0.5000 0.5000 0.2987; neighbours 8 La at 3.24 Å
Zn ×1 at 0.5000 0.5000 0.5000; neighbours 8 La at 3.24 Å
Volume 259.5 Å³ per formula unit, formation energy -298 kJ/mol
Same arrangement of atoms: Th4UTe5, MgNd5Al4

Crystal structures of LiCe2O3 (±0.9 kcal/mol)

1) P-3m1, 85.2 Å³ per formula unit, energy above the lowest 0.0 kcal/mol
   Li: 6 O at 2.38 Å
   Ce: 6 O at 2.39–2.51 Å
   O: 3 Li at 2.38 Å, 3 Ce at 2.39 Å
   O: 6 Ce at 2.51 Å

2) R3m, 92.0 Å³ per formula unit, energy above the lowest 1.8 kcal/mol
   Li: 5 O at 2.17–2.38 Å
   Ce: 7 O at 2.37–2.67 Å
   Ce: 5 O at 2.32–2.46 Å
   O: 4 Ce at 2.37–2.47 Å, 1 Li at 2.38 Å
   O: 1 Li at 2.17 Å, 4 Ce at 2.37–2.46 Å
   O: 4 Ce at 2.32–2.67 Å, 3 Li at 2.35 Å

Relaxed crystal structures (±0.03 eV per atom)

### LiCe2O3
Space group P-3m1 (No. 164), 6 atoms in the conventional cell
Cell: a = 3.494 Å, c = 8.059 Å
Li ×1 at 0.0000 0.0000 0.5000; neighbours 6 O at 2.38 Å
Ce ×2 at 0.6667 0.3333 0.8152; neighbours 6 O at 2.39–2.51 Å
O ×2 at 0.6667 0.3333 0.3428; neighbours 3 Li at 2.38 Å, 3 Ce at 2.39 Å
O ×1 at 0.0000 0.0000 0.0000; neighbours 6 Ce at 2.51 Å
Volume 85.2 Å³ per formula unit, formation energy -17.61 eV per formula unit

### LiCeO3
Space group Amm2 (No. 38), 10 atoms in the conventional cell
Cell: a = 3.989 Å, b = 4.249 Å, c = 6.678 Å
Li ×2 at 0.5000 0.0000 0.5298; neighbours 6 O at 1.94–2.02 Å
Ce ×2 at 0.0000 0.0000 0.8628; neighbours 7 O at 2.20–2.41 Å
O ×4 at 0.5000 0.7484 0.2871; neighbours 2 Li at 1.94–2.02 Å, 2 Ce at 2.31 Å
O ×2 at 0.0000 0.0000 0.5332; neighbours 2 Li at 1.99 Å, 3 Ce at 2.20–2.41 Å
Volume 56.6 Å³ per formula unit, formation energy -12.61 eV per formula unit

### LiCeP4O12
Space group C2/c (No. 15), 72 atoms in the conventional cell
Cell: a = 16.433 Å, b = 7.038 Å, c = 9.791 Å, β = 126.34 °
Li ×4 at 0.5000 0.2998 0.7500; neighbours 4 O at 1.93–1.96 Å
Ce ×4 at 0.5000 0.8015 0.7500; neighbours 8 O at 2.39–2.58 Å
P ×8 at 0.3503 0.1615 0.4036; neighbours 4 O at 1.48–1.60 Å
P ×8 at 0.3613 0.5600 0.3349; neighbours 4 O at 1.48–1.59 Å
O ×8 at 0.4253 0.1023 0.5831; neighbours 1 P at 1.49 Å, 1 Li at 1.93 Å, 1 Ce at 2.51 Å
O ×8 at 0.3684 0.1159 0.2760; neighbours 1 P at 1.48 Å, 1 Ce at 2.39 Å
O ×8 at 0.2568 0.5894 0.1535; neighbours 2 P at 1.58 Å
O ×8 at 0.3387 0.3858 0.4104; neighbours 2 P at 1.58 Å
O ×8 at 0.3848 0.7241 0.4476; neighbours 1 P at 1.48 Å, 1 Ce at 2.45 Å
O ×8 at 0.4351 0.5066 0.2993; neighbours 1 P at 1.50 Å, 1 Li at 1.96 Å, 1 Ce at 2.58 Å
Volume 228.1 Å³ per formula unit, formation energy -50.30 eV per formula unit

Crystal structures of Li2CeO3 (±4 kJ/mol)

1) P-1, 70.0 Å³ per formula unit, relative energy 25.8 kJ/mol
   Li: 4 O at 2.05–2.16 Å
   Li: 6 O at 2.07–2.41 Å
   Ce: 6 O at 2.19–2.30 Å
   O: 3 Li at 2.07–2.33 Å, 2 Ce at 2.19–2.30 Å
   O: 3 Li at 2.05–2.35 Å, 2 Ce at 2.20–2.29 Å
   O: 4 Li at 2.15–2.40 Å, 2 Ce at 2.22 Å
   O: 4 Li at 2.16–2.41 Å, 2 Ce at 2.22 Å
2) Cmmm, 74.2 Å³ per formula unit, relative energy 0.0 kJ/mol
   Li: 5 O at 1.89–2.29 Å
   Ce: 6 O at 2.23 Å
   O: 3 Li at 1.89–2.24 Å, 2 Ce at 2.23 Å
   O: 2 Ce at 2.23 Å, 4 Li at 2.29 Å